Relaxed crystal structures (calculated, ±0.9 kcal/mol per atom)

### Rb2KNiF6
Space group I4/mmm (No. 139), 20 atoms in the conventional cell
Cell: a = 6.043 Å, c = 8.918 Å
K ×2 at 0.0000 0.0000 0.5000
Rb ×4 at 0.0000 0.5000 0.2500
Ni ×2 at 0.0000 0.0000 0.0000
F ×8 at 0.2886 0.2886 0.5000
F ×4 at 0.0000 0.0000 0.2226
Volume 162.8 Å³ per formula unit, formation energy -603 kcal/mol

---

### KNp2F9
Space group Pnma (No. 62), 48 atoms in the conventional cell
Cell: a = 8.627 Å, b = 11.364 Å, c = 6.932 Å
K ×4 at 0.5328 0.2500 0.1405
Np ×8 at 0.6739 0.0501 0.6529
F ×8 at 0.9342 0.0787 0.6961
F ×8 at 0.5059 0.5995 0.5744
F ×8 at 0.7086 0.0961 0.9705
F ×4 at 0.6741 0.2500 0.6627
F ×8 at 0.7176 0.6075 0.8546
Volume 169.9 Å³ per formula unit, formation energy -1056 kcal/mol

---

### K3NpO2F5
Space group I4_1/a (No. 88), 88 atoms in the conventional cell, origin choice 2
Cell: a = 9.045 Å, c = 17.920 Å
K ×16 at 0.7370 0.0423 0.7360
K ×4 at 0.5000 0.7500 0.6250
K ×4 at 0.5000 0.7500 0.1250
Np ×8 at 0.0000 0.7500 0.1019
O ×16 at 0.3072 0.7039 0.8514
F ×16 at 0.4428 0.4802 0.1077
F ×8 at 0.5000 0.2500 0.0210
F ×16 at 0.4808 0.8958 0.7514
Volume 183.2 Å³ per formula unit, formation energy -800 kcal/mol

---

### KO2F
Space group P-1 (No. 2), 8 atoms in the conventional cell
Cell: a = 3.579 Å, b = 3.624 Å, c = 13.206 Å, α = 87.13 °, β = 89.09 °, γ = 89.99 °
K ×2 at 0.5303 0.0030 0.2497
O ×2 at 0.0212 0.0821 0.0381
O ×2 at 0.9914 0.0765 0.5393
F ×2 at 0.0304 0.5030 0.2496
Volume 85.5 Å³ per formula unit, formation energy -129 kcal/mol

---

### KO4F
Space group P1 (No. 1), 48 atoms in the conventional cell
Cell: a = 7.341 Å, b = 8.459 Å, c = 15.742 Å, α = 88.96 °, β = 89.88 °, γ = 89.98 °
K ×1 at 0.4066 0.3796 0.2570
K ×1 at 0.5992 0.6216 0.7449
K ×1 at 0.0986 0.8850 0.7380
K ×1 at 0.5985 0.1202 0.7579
K ×1 at 0.9050 0.1200 0.2650
K ×1 at 0.4051 0.8783 0.2366
K ×1 at 0.9065 0.6190 0.2404
K ×1 at 0.0991 0.3834 0.7573
O ×1 at 0.0342 0.3736 0.1010
O ×1 at 0.9771 0.5821 0.9144
O ×1 at 0.4579 0.8640 0.8946
O ×1 at 0.9592 0.1448 0.6039
O ×1 at 0.5851 0.0418 0.0640
O ×1 at 0.0892 0.9587 0.4375
O ×1 at 0.5290 0.6074 0.4026
O ×1 at 0.4744 0.4069 0.5938
O ×1 at 0.1886 0.3637 0.0756
O ×1 at 0.8183 0.6098 0.9267
O ×1 at 0.3058 0.8646 0.9235
O ×1 at 0.8073 0.1446 0.5750
O ×1 at 0.6671 0.1507 0.0941
O ×1 at 0.1735 0.8502 0.4081
O ×1 at 0.6842 0.6174 0.4266
O ×1 at 0.3168 0.3965 0.5735
O ×1 at 0.4855 0.1805 0.4334
O ×1 at 0.4873 0.8126 0.5675
O ×1 at 0.9883 0.6833 0.5655
O ×1 at 0.4896 0.3136 0.9332
O ×1 at 0.0154 0.3369 0.4353
O ×1 at 0.5100 0.6645 0.0627
O ×1 at 0.9858 0.8291 0.0656
O ×1 at 0.9795 0.1833 0.9321
O ×1 at 0.5654 0.0688 0.4048
O ×1 at 0.4087 0.9266 0.5943
O ×1 at 0.9144 0.5719 0.5997
O ×1 at 0.4148 0.4265 0.9010
O ×1 at 0.0925 0.4440 0.3988
O ×1 at 0.5885 0.5579 0.0989
O ×1 at 0.0662 0.9386 0.0959
O ×1 at 0.9016 0.0713 0.9029
F ×1 at 0.2400 0.1278 0.2585
F ×1 at 0.7651 0.8727 0.7334
F ×1 at 0.2653 0.6338 0.7363
F ×1 at 0.7651 0.3709 0.7651
F ×1 at 0.7400 0.3718 0.2701
F ×1 at 0.2401 0.6271 0.2277
F ×1 at 0.7400 0.8709 0.2424
F ×1 at 0.2649 0.1320 0.7629
Volume 122.2 Å³ per formula unit, formation energy -128 kcal/mol

---

### K3PO3F2
Space group Fmm2 (No. 42), 72 atoms in the conventional cell
Cell: a = 10.331 Å, b = 11.011 Å, c = 9.978 Å
K ×4 at 0.0000 0.5000 0.6862
K ×4 at 0.0000 0.0000 0.8215
K ×8 at 0.1942 0.5000 0.9907
K ×8 at 0.7500 0.7500 0.2523
P ×8 at 0.0000 0.7547 0.9916
O ×8 at 0.0000 0.8402 0.3834
O ×16 at 0.1216 0.8286 0.0036
F ×8 at 0.2374 0.0000 0.7433
F ×8 at 0.0000 0.8288 0.6276
Volume 141.9 Å³ per formula unit, formation energy -569 kcal/mol


Relaxed crystal structure (±3 kJ/mol per atom)

KPO2F2
Space group Pnma (No. 62), 24 atoms in the conventional cell
Cell: a = 7.866 Å, b = 6.148 Å, c = 7.501 Å
K ×4 at 0.1486 0.7500 0.1435
P ×4 at 0.5948 0.7500 0.8096
O ×8 at 0.6004 0.5406 0.7151
F ×4 at 0.0608 0.2500 0.4391
F ×4 at 0.2643 0.2500 0.0438
Volume 90.7 Å³ per formula unit, formation energy -1605 kJ/mol